Solid-state reactions, energies at 0 K (calculated, from a machine-learned potential)

3 Na2O + Nd2Te3 → 3 Na2Te + Nd2O3   -167 ± 10 kcal/mol
Na2Se + CdBr2 → 2 NaBr + CdSe   -44 ± 4 kcal/mol

* * *

3 Na2O + 2 ScI3 = 6 NaI + Sc2O3   -339 ± 7 kcal/mol
2 Al2Se3 + 3 ZrO2 = 2 Al2O3 + 3 ZrSe2   -89 ± 13 kcal/mol
4 YN + 3 HfS2 = 2 Y2S3 + Hf3N4   -122 ± 13 kcal/mol
Li2Te + 2 CsCl = 2 LiCl + Cs2Te   15 ± 5 kcal/mol
2 AgI + BeSe = Ag2Se + BeI2   18 ± 4 kcal/mol
3 K2O + 2 YBr3 = 6 KBr + Y2O3   -365 ± 7 kcal/mol
3 Na2O + 2 LaF3 = 6 NaF + La2O3   -134 ± 7 kcal/mol
2 AgCl + BaTe = Ag2Te + BaCl2   -57 ± 4 kcal/mol
2 LiBr + Cs2Te = Li2Te + 2 CsBr   -25 ± 5 kcal/mol
3 NaBr + NdCl3 = 3 NaCl + NdBr3   5 ± 1.7 kcal/mol

* * *

Na4EO3 (Cc), E = Cr, Fe, Co and Cu (±0.03 eV/atom)

| compound | a (Å) | b (Å) | c (Å) | β (°) | volume per formula unit (Å³) | E–O distance (Å) | energy of formation (eV/atom) |
| --- | --- | --- | --- | --- | --- | --- | --- |
| Na4CrO3 | 10.737 | 5.762 | 8.529 | 115.9 | 118.7 | 1.79 | -1.541 |
| Na4FeO3 | 10.900 | 5.775 | 8.149 | 113.8 | 117.4 | 1.87 | -1.538 |
| Na4CoO3 | 10.937 | 5.728 | 8.087 | 113.9 | 115.8 | 1.81 | -1.449 |
| Na4CuO3 | 11.109 | 5.684 | 8.012 | 114.1 | 115.4 | 1.84 | -1.315 |

* * *

Solid-state reactions, energies at 0 K

3 Na2O + 2 GaI3 → 6 NaI + Ga2O3   −1147 ± 30 kJ/mol
Rb2Se + MgCl2 → 2 RbCl + MgSe   −161 ± 17 kJ/mol
2 CsF + MgO → Cs2O + MgF2   248 ± 10 kJ/mol
Ca3N2 + Ga2S3 → 3 CaS + 2 GaN   −864 ± 30 kJ/mol
K3N + LuF3 → 3 KF + LuN   −594 ± 30 kJ/mol
3 Rb2O + 2 ScF3 → 6 RbF + Sc2O3   −991 ± 30 kJ/mol

* * *

NaO5 polymorphs (±0.9 kcal/mol)

1) P1, 110.2 Å³ per formula unit, relative energy 0.0 kcal/mol
   Na: 7 to 8 O at 2.33–3.04 Å
   O: 1 O at 1.20–1.35 Å, 0 to 4 Na at 2.33–3.04 Å

2) P1, 97.3 Å³ per formula unit, relative energy 1.2 kcal/mol
   Na: 6 to 8 O at 2.31–3.04 Å
   O: 1 O at 1.21–1.35 Å, 0 to 3 Na at 2.31–3.04 Å

* * *

Crystal structures (±3 kJ/mol per atom)

### Na3TbV2O8
Space group Cc (No. 9), 168 atoms in the conventional cell
Cell: a = 29.187 Å, b = 5.513 Å, c = 13.892 Å, β = 91.36 °
Na ×4 at 0.7854 0.4881 0.5801
Na ×4 at 0.6630 0.4575 0.6732
Na ×4 at 0.8905 0.5607 0.9227
Na ×4 at 0.9950 0.4473 0.7644
Na ×4 at 0.5627 0.4825 0.9999
Na ×4 at 0.6010 0.9889 0.6137
Na ×4 at 0.9442 0.0054 0.8493
Na ×4 at 0.7239 0.9551 0.5213
Na ×4 at 0.8234 0.0248 0.6996
Tb ×4 at 0.6144 0.0580 0.3652
Tb ×4 at 0.9424 0.9042 0.6004
Tb ×4 at 0.7713 0.5589 0.8288
V ×4 at 0.7157 0.0065 0.7507
V ×4 at 0.5532 0.4651 0.7468
V ×4 at 0.6706 0.4945 0.9438
V ×4 at 0.8336 0.0355 0.9496
V ×4 at 0.8859 0.4637 0.6903
V ×4 at 1.0000 0.5462 0.0000
O ×4 at 0.5646 0.6323 0.8486
O ×4 at 0.6468 0.2187 0.9705
O ×4 at 0.9936 0.5883 0.6091
O ×4 at 0.7405 0.2790 0.7227
O ×4 at 0.8918 0.5803 0.5786
O ×4 at 0.5855 0.5753 0.6572
O ×4 at 0.6604 0.5744 0.8287
O ×4 at 0.9668 0.3835 0.9224
O ×4 at 0.8910 0.0099 0.4755
O ×4 at 0.8289 0.4774 0.7192
O ×4 at 0.8226 0.1399 0.3497
O ×4 at 0.9026 0.1617 0.6964
O ×4 at 0.8205 0.3361 0.9247
O ×4 at 0.7270 0.9289 0.8658
O ×4 at 0.7410 0.7802 0.6858
O ×4 at 0.7290 0.4725 0.9656
O ×4 at 0.5573 0.0346 0.9735
O ×4 at 0.5656 0.1613 0.7669
O ×4 at 0.8016 0.0684 0.5406
O ×4 at 0.6442 0.2827 0.5089
O ×4 at 0.9960 0.0133 0.7209
O ×4 at 0.9195 0.6473 0.7600
O ×4 at 0.9840 0.1498 0.5023
O ×4 at 0.6574 0.9669 0.2299
Volume 186.2 Å³ per formula unit, formation energy −3627 kJ/mol

### Na2TbWO6
Space group Fm-3m (No. 225), 40 atoms in the conventional cell
Cell: a = 8.065 Å
Na ×8 at 0.7500 0.7500 0.7500
Tb ×4 at 0.0000 0.5000 0.0000
W ×4 at 0.0000 0.5000 0.5000
O ×24 at 0.7635 0.0000 0.0000
Volume 131.2 Å³ per formula unit, formation energy −2414 kJ/mol
Same arrangement of atoms: Ba2LaVO6, K2TlHgF6, Pb2YVO6, Cs2HgSbI6

### Na2TeO5
Space group P-1 (No. 2), 16 atoms in the conventional cell
Cell: a = 5.241 Å, b = 6.276 Å, c = 9.123 Å, α = 81.40 °, β = 88.44 °, γ = 68.72 °
Na ×1 at 0.0000 0.0000 0.5000
Na ×1 at 0.0000 0.0000 0.0000
Na ×2 at 0.2847 0.3943 0.2565
Te ×2 at 0.6542 0.8410 0.2667
O ×2 at 0.9682 0.9043 0.7612
O ×2 at 0.6162 0.1205 0.1495
O ×2 at 0.0804 0.3326 0.8731
O ×2 at 0.5333 0.0663 0.4327
O ×2 at 0.9872 0.2681 0.6474
Volume 138.2 Å³ per formula unit, formation energy −524 kJ/mol